Crystal structures (computed, ±0.05 eV/atom)

### Lu2RuRh
Space group Fm-3m (No. 225), 16 atoms in the conventional cell
Cell: a = 6.613 Å
Lu ×8; neighbours 4 Rh at 2.86 Å, 4 Ru at 2.86 Å, 6 Lu at 3.31 Å
Ru ×4; neighbours 8 Lu at 2.86 Å, 6 Rh at 3.31 Å
Rh ×4; neighbours 8 Lu at 2.86 Å, 6 Ru at 3.31 Å
Volume 72.3 Å³ per formula unit, formation energy -0.727 eV/atom

---

### Bi11Se12Cl9
Space group P-1 (No. 2), 128 atoms in the conventional cell
Cell: a = 8.096 Å, b = 12.730 Å, c = 36.094 Å, α = 89.23 °, β = 89.99 °, γ = 71.47 °
Bi: neighbours 3 to 6 Se at 2.69–3.56 Å, 2 to 4 Cl at 2.85–3.37 Å
Se: neighbours 3 to 4 Bi at 2.69–3.56 Å
Cl: neighbours 3 to 5 Bi at 2.85–3.37 Å
Volume 881.6 Å³ per formula unit, formation energy -0.594 eV/atom

---

### AlH3O3
Space group P2_1/c (No. 14), 28 atoms in the conventional cell
Cell: a = 4.836 Å, b = 8.612 Å, c = 5.048 Å, β = 106.70 °
Al ×4; neighbours 6 O at 1.86–1.92 Å
H ×4; neighbours 1 O at 0.96 Å
H ×4; neighbours 1 O at 0.97 Å
H ×4; neighbours 1 O at 0.96 Å
O ×4; neighbours 1 H at 0.96 Å, 2 Al at 1.89–1.91 Å
O ×4; neighbours 1 H at 0.97 Å, 2 Al at 1.89–1.92 Å
O ×4; neighbours 1 H at 0.96 Å, 2 Al at 1.86–1.88 Å
Volume 50.3 Å³ per formula unit, formation energy -1.981 eV/atom

---

### SiO2
Space group C2/m (No. 12), 168 atoms in the conventional cell
Cell: a = 22.329 Å, b = 13.497 Å, c = 12.334 Å, β = 110.14 °
Si ×8; neighbours 4 O at 1.60 Å
Si ×8; neighbours 4 O at 1.60 Å
Si ×8; neighbours 4 O at 1.60 Å
Si ×8; neighbours 4 O at 1.59–1.61 Å
Si ×8; neighbours 4 O at 1.59–1.62 Å
Si ×8; neighbours 4 O at 1.59–1.61 Å
Si ×8; neighbours 4 O at 1.61–1.63 Å
O ×4; neighbours 2 Si at 1.61 Å
O ×4; neighbours 2 Si at 1.61 Å
O ×8; neighbours 2 Si at 1.60 Å
O ×8; neighbours 2 Si at 1.60 Å
O ×8; neighbours 2 Si at 1.61 Å
O ×8; neighbours 2 Si at 1.61 Å
O ×8; neighbours 2 Si at 1.60 Å
O ×8; neighbours 2 Si at 1.60 Å
O ×8; neighbours 2 Si at 1.60 Å
O ×4; neighbours 2 Si at 1.60 Å
O ×4; neighbours 2 Si at 1.59 Å
O ×8; neighbours 2 Si at 1.61 Å
O ×8; neighbours 2 Si at 1.61–1.63 Å
O ×4; neighbours 2 Si at 1.59 Å
O ×8; neighbours 2 Si at 1.61 Å
O ×4; neighbours 2 Si at 1.59 Å
O ×8; neighbours 2 Si at 1.61 Å
Volume 62.3 Å³ per formula unit, formation energy -3.152 eV/atom